## Crystal structure (calculated, from a machine-learned potential, ±0.05 eV/atom)

### Rb2NaCoC6N6
Space group P2_1/c (No. 14), 32 atoms in the conventional cell
Cell: a = 7.147 Å, b = 7.627 Å, c = 12.495 Å, β = 124.05 °
Rb ×4; neighbours 8 N at 2.99–3.82 Å
Na ×2; neighbours 6 N at 2.45–2.49 Å
Co ×2; neighbours 6 C at 1.88 Å
C ×4; neighbours 1 N at 1.17 Å, 1 Co at 1.88 Å
C ×4; neighbours 1 N at 1.17 Å, 1 Co at 1.89 Å
C ×4; neighbours 1 N at 1.17 Å, 1 Co at 1.88 Å
N ×4; neighbours 1 C at 1.17 Å, 1 Na at 2.45 Å, 2 Rb at 3.03–3.15 Å
N ×4; neighbours 1 C at 1.17 Å, 1 Na at 2.49 Å, 3 Rb at 2.99–3.82 Å
N ×4; neighbours 1 C at 1.17 Å, 1 Na at 2.48 Å, 3 Rb at 3.14–3.57 Å
Volume 282.2 Å³ per formula unit, formation energy -0.218 eV/atom

## Crystal structures

### CoSmC6N6O5
Space group P1 (No. 1), 38 atoms in the conventional cell
Cell: a = 7.359 Å, b = 7.517 Å, c = 13.266 Å, α = 89.66 °, β = 89.42 °, γ = 61.35 °
Sm ×1 at 0.6867 0.6537 0.7452
Sm ×1 at 0.3481 0.3429 0.2453
Co ×1 at 0.0148 0.9946 0.9958
Co ×1 at 0.0136 0.0004 0.4957
C ×1 at 0.8996 0.8792 0.9098
C ×1 at 0.1290 0.1123 0.0829
C ×1 at 0.9105 0.2245 0.9118
C ×1 at 0.1460 0.1144 0.4177
C ×1 at 0.1082 0.7669 0.0798
C ×1 at 0.8738 0.8948 0.5735
C ×1 at 0.2605 0.8692 0.9188
C ×1 at 0.1365 0.7657 0.4154
C ×1 at 0.7698 0.1128 0.0718
C ×1 at 0.8876 0.2341 0.5756
C ×1 at 0.7890 0.1169 0.4070
C ×1 at 0.2392 0.8820 0.5849
N ×1 at 0.8283 0.8082 0.8562
N ×1 at 0.1956 0.1862 0.1378
N ×1 at 0.8406 0.3659 0.8596
N ×1 at 0.2211 0.1882 0.3669
N ×1 at 0.1625 0.6272 0.1327
N ×1 at 0.7873 0.8327 0.6242
N ×1 at 0.4085 0.7892 0.8689
N ×1 at 0.2111 0.6221 0.3648
N ×1 at 0.6202 0.1837 0.1209
N ×1 at 0.8070 0.3771 0.6262
N ×1 at 0.6499 0.1905 0.3522
N ×1 at 0.3774 0.8065 0.6402
O ×1 at 0.3107 0.3829 0.9297
O ×1 at 0.6801 0.7076 0.1243
O ×1 at 0.6206 0.7445 0.4148
O ×1 at 0.2038 0.3974 0.6440
O ×1 at 0.3917 0.3491 0.6341
O ×1 at 0.5564 0.5643 0.2241
O ×1 at 0.4172 0.2295 0.8831
O ×1 at 0.7872 0.5954 0.4049
O ×1 at 0.1156 0.4883 0.7260
O ×1 at 0.5942 0.5991 0.1337
Volume 322.0 Å³ per formula unit, formation energy -0.001 eV/atom

### CoYC6N6O5
Space group P2_1/m (No. 11), 38 atoms in the conventional cell
Cell: a = 7.264 Å, b = 12.952 Å, c = 7.543 Å, β = 117.51 °
Y ×2 at 0.6670 0.2500 0.3510
Co ×2 at 0.0000 0.0000 0.0000
C ×4 at 0.8921 0.0830 0.1347
C ×4 at 0.2398 0.0824 0.1011
C ×4 at 0.8711 0.0833 0.7709
N ×4 at 0.8253 0.1344 0.2175
N ×4 at 0.3889 0.1329 0.1684
N ×4 at 0.7882 0.1330 0.6267
O ×4 at 0.4556 0.1658 0.7607
O ×2 at 0.3556 0.2500 0.4206
O ×2 at 0.0505 0.2500 0.5814
O ×2 at 0.4904 0.2500 0.8584
Volume 314.7 Å³ per formula unit, formation energy 0.235 eV/atom

### CoPrC6N6
Space group P6_3/mmc (No. 194), 28 atoms in the conventional cell
Cell: a = 7.596 Å, c = 13.291 Å
Pr ×2 at 0.6667 0.3333 0.7500
Co ×2 at 0.0000 0.0000 0.0000
C ×12 at 0.8838 0.1162 0.9180
N ×12 at 0.8124 0.1876 0.8665
Volume 332.0 Å³ per formula unit, formation energy -0.052 eV/atom
Same arrangement of atoms: CoLuC6N6, CoErC6N6